## Relaxed crystal structures (computed, machine-learned potential, ±1.2 kcal/mol per atom)

CeCoSb3
Space group Pbcm (No. 57), 40 atoms in the conventional cell
Cell: a = 12.609 Å, b = 6.106 Å, c = 12.064 Å
Ce ×4 at 0.8038 0.7253 0.2500; neighbours 9 Sb at 3.19–3.29 Å, 2 Co at 3.27 Å, 4 Ce at 4.19–4.40 Å
Ce ×4 at 0.7992 0.2500 0.5000; neighbours 9 Sb at 3.20–3.42 Å, 2 Co at 3.50 Å, 4 Ce at 4.19–4.40 Å
Co ×8 at 0.4021 0.0394 0.8646; neighbours 6 Sb at 2.56–2.62 Å, 1 Co at 2.76 Å, 2 Ce at 3.27–3.50 Å
Sb ×4 at 0.5572 0.8913 0.7500; neighbours 4 Co at 2.56–2.61 Å, 3 Sb at 3.05–3.32 Å, 1 Ce at 3.19 Å
Sb ×4 at 0.2841 0.7678 0.7500; neighbours 2 Co at 2.62 Å, 1 Sb at 3.05 Å, 4 Ce at 3.20–3.29 Å
Sb ×4 at 0.2781 0.2500 0.0000; neighbours 2 Co at 2.60 Å, 1 Sb at 3.15 Å, 4 Ce at 3.19 Å
Sb ×8 at 0.9974 0.5137 0.8759; neighbours 4 Sb at 3.00–3.05 Å, 4 Ce at 3.27–3.33 Å
Sb ×4 at 0.5277 0.2500 0.5000; neighbours 4 Co at 2.56–2.61 Å, 5 Sb at 3.13–3.32 Å, 1 Ce at 3.42 Å
Volume 116.1 Å³ per formula unit, formation energy -82 kcal/mol

CeCoSb2
Space group P4/nmm (No. 129), 8 atoms in the conventional cell, origin choice 2
Cell: a = 4.330 Å, c = 9.781 Å
Ce ×2 at 0.7500 0.7500 0.7418; neighbours 4 Co at 3.21 Å, 9 Sb at 3.23–3.72 Å, 4 Ce at 4.33 Å
Co ×2 at 0.2500 0.7500 0.5000; neighbours 4 Sb at 2.55 Å, 4 Co at 3.06 Å, 4 Ce at 3.21 Å
Sb ×2 at 0.2500 0.7500 0.0000; neighbours 4 Sb at 3.06 Å, 4 Ce at 3.33 Å
Sb ×2 at 0.7500 0.7500 0.3618; neighbours 4 Co at 2.55 Å, 5 Ce at 3.23–3.72 Å
Volume 91.7 Å³ per formula unit, formation energy -74 kcal/mol
Same arrangement of atoms: SmPdSb2, HoNiSb2, LaNiSb2, UCuBi2

CeCoSi3
Space group Cm (No. 8), 10 atoms in the conventional cell
Cell: a = 10.460 Å, b = 3.960 Å, c = 4.162 Å, β = 109.52 °
Ce ×2 at 0.4965 0.5000 0.9899; neighbours 4 Co at 2.90–3.53 Å, 14 Si at 2.94–3.73 Å, 4 Ce at 3.96–4.16 Å
Co ×2 at 0.2506 0.5000 0.1653; neighbours 6 Si at 2.37–2.43 Å, 4 Ce at 2.90–3.53 Å
Si ×2 at 0.1291 0.5000 0.5711; neighbours 2 Co at 2.37–2.43 Å, 3 Si at 2.43–2.56 Å, 5 Ce at 3.07–3.65 Å
Si ×2 at 0.3712 0.0000 0.4296; neighbours 3 Si at 2.34–2.56 Å, 2 Co at 2.41 Å, 5 Ce at 3.01–3.73 Å
Si ×2 at 0.2524 0.0000 0.8440; neighbours 4 Si at 2.34–2.44 Å, 2 Co at 2.39 Å, 4 Ce at 2.94–3.67 Å
Volume 81.2 Å³ per formula unit, formation energy -66 kcal/mol

Ce3Co8Si
Space group P6_3/mmc (No. 194), 24 atoms in the conventional cell
Cell: a = 5.024 Å, c = 15.812 Å
Ce ×4 at 0.6667 0.3333 0.4617; neighbours 12 Co at 2.90–3.04 Å, 10 Ce at 3.14–5.02 Å
Ce ×2 at 0.6667 0.3333 0.2500; neighbours 15 Co at 2.90–3.15 Å, 3 Si at 2.90 Å, 8 Ce at 3.35–5.02 Å
Co ×12 at 0.8349 0.6698 0.8698; neighbours 1 Si at 2.38 Å, 6 Co at 2.39–2.54 Å, 5 Ce at 2.90–3.15 Å
Co ×2 at 0.6667 0.3333 0.7500; neighbours 6 Co at 2.39 Å, 3 Ce at 2.90 Å, 3 Si at 2.90 Å
Co ×2 at 0.0000 0.0000 0.0000; neighbours 6 Co at 2.51 Å, 6 Ce at 2.96 Å
Si ×2 at 0.0000 0.0000 0.7500; neighbours 9 Co at 2.38–2.90 Å, 3 Ce at 2.90 Å
Volume 172.8 Å³ per formula unit, formation energy -77 kcal/mol

CeCoSi
Space group P4/nmm (No. 129), 6 atoms in the conventional cell, origin choice 2
Cell: a = 3.992 Å, c = 7.117 Å
Ce ×2 at 0.7500 0.7500 0.3184; neighbours 6 Si at 3.01–3.63 Å, 4 Co at 3.02 Å, 8 Ce at 3.83–3.99 Å
Co ×2 at 0.7500 0.2500 0.0000; neighbours 4 Si at 2.34 Å, 4 Co at 2.82 Å, 4 Ce at 3.02 Å
Si ×2 at 0.7500 0.7500 0.8285; neighbours 4 Co at 2.34 Å, 6 Ce at 3.01–3.63 Å
Volume 56.7 Å³ per formula unit, formation energy -50 kcal/mol
Same arrangement of atoms: GdCoSi

CeCo9Si4
Space group I4/mcm (No. 140), 56 atoms in the conventional cell
Cell: a = 7.720 Å, c = 11.479 Å
Ce ×4 at 0.5000 0.5000 0.2500; neighbours 16 Co at 3.13–3.30 Å, 8 Si at 3.23 Å
Co ×16 at 0.1992 0.0699 0.0000; neighbours 7 Co at 2.31–3.26 Å, 4 Si at 2.47–2.52 Å, 2 Ce at 3.30 Å
Co ×16 at 0.6301 0.1301 0.3193; neighbours 4 Si at 2.30–2.42 Å, 7 Co at 2.50–3.06 Å, 2 Ce at 3.13 Å
Co ×4 at 0.5000 0.0000 0.0000; neighbours 4 Si at 2.31 Å, 8 Co at 2.38–2.51 Å
Si ×16 at 0.1685 0.6685 0.3786; neighbours 9 Co at 2.30–2.52 Å, 2 Ce at 3.23 Å
Volume 171.0 Å³ per formula unit, formation energy -148 kcal/mol
Same arrangement of atoms: TbCo9Si4, GdCo9Si4, LaCo9Si4, CeCo9Ge4